Relaxed crystal structure (computed, ±0.03 eV per atom)

### SrErAl3SiN4O3
Space group P6_3mc (No. 186), 26 atoms in the conventional cell
Cell: a = 6.040 Å, c = 10.024 Å
Sr ×2 at 0.3333 0.6667 0.0526; neighbours 6 N at 3.02 Å, 6 O at 3.05 Å
Er ×2 at 0.3333 0.6667 0.4361; neighbours 3 N at 2.23 Å, 3 O at 2.34 Å
Al ×6 at 0.3312 0.1656 0.2384; neighbours 2 O at 1.79 Å, 2 N at 1.82–1.91 Å
Si ×2 at 0.0000 0.0000 0.5004; neighbours 4 N at 1.71–1.81 Å
N ×2 at 0.0000 0.0000 0.3194; neighbours 1 Si at 1.81 Å, 3 Al at 1.91 Å
N ×6 at 0.3087 0.1544 0.0574; neighbours 1 Si at 1.71 Å, 1 Al at 1.82 Å, 1 Er at 2.23 Å, 2 Sr at 3.02 Å
O ×6 at 0.9787 0.4894 0.2942; neighbours 2 Al at 1.79 Å, 1 Er at 2.34 Å, 2 Sr at 3.05 Å
Volume 158.4 Å³ per formula unit, formation energy -30.67 eV per formula unit